## Polymorphs of Al2Ga2Bi2O9 (calculated, ±10 kJ/mol)

A) Pbam, 186.2 Å³ per formula unit, energy above the lowest 27.5 kJ/mol; a = 7.817 Å, b = 8.199 Å, c = 5.809 Å
   Al (0.854, 0.159, 0.000): 4 O at 1.73–1.80 Å
   Ga (0.000, 0.500, 0.761): 6 O at 1.92–2.02 Å
   Bi (0.676, 0.328, 0.500): 4 O at 2.13–2.39 Å
   O (0.500, 0.500, 0.000): 2 Al at 1.73 Å
   O (0.641, 0.090, 0.000): 1 Al at 1.76 Å, 2 Ga at 1.92 Å
   O (0.648, 0.066, 0.500): 2 Ga at 1.99 Å, 2 Bi at 2.16–2.39 Å
   O (0.129, 0.713, 0.750): 1 Al at 1.80 Å, 1 Ga at 2.02 Å, 1 Bi at 2.13 Å

B) Pbam, 183.3 Å³ per formula unit, energy above the lowest 0.0 kJ/mol; a = 7.842 Å, b = 8.146 Å, c = 5.738 Å
   Al (0.000, 0.000, 0.242): 6 O at 1.86–1.94 Å
   Ga (0.153, 0.665, 0.000): 4 O at 1.80–1.85 Å
   Bi (0.330, 0.835, 0.500): 4 O at 2.11–2.45 Å
   O (0.360, 0.573, 0.500): 2 Al at 1.94 Å, 2 Bi at 2.14–2.45 Å
   O (0.131, 0.801, 0.257): 1 Ga at 1.85 Å, 1 Al at 1.92 Å, 1 Bi at 2.11 Å
   O (0.373, 0.591, 0.000): 1 Ga at 1.82 Å, 2 Al at 1.86 Å
   O (0.000, 0.500, 0.000): 2 Ga at 1.80 Å